# Crystal structures (calculated, machine-learned potential, ±0.05 eV/atom)

C3H13AsB2Br3N
Space group P2_1/c (No. 14), 92 atoms in the conventional cell
Cell: a = 10.683 Å, b = 6.229 Å, c = 17.711 Å, β = 104.13 °
B ×4 at 0.2959 0.6186 0.1451
B ×4 at 0.1850 0.5721 0.3136
As ×4 at 0.3311 0.5138 0.2581
H ×4 at 0.0864 0.5202 0.2686
H ×4 at 0.1936 0.7597 0.3295
H ×4 at 0.3707 0.2835 0.2581
H ×4 at 0.4562 0.6131 0.2999
H ×4 at 0.3401 0.6469 0.4580
H ×4 at 0.3324 0.3900 0.5009
H ×4 at 0.4062 0.4169 0.4217
H ×4 at 0.1061 0.4095 0.4815
H ×4 at 0.1115 0.6735 0.4435
H ×4 at 0.0057 0.4781 0.3882
H ×4 at 0.2648 0.1474 0.3491
H ×4 at 0.1939 0.1164 0.4295
H ×4 at 0.0946 0.1733 0.3350
C ×4 at 0.3292 0.4753 0.4468
C ×4 at 0.0988 0.5041 0.4288
C ×4 at 0.1880 0.2016 0.3750
Br ×4 at 0.4432 0.5310 0.0988
Br ×4 at 0.2789 0.9395 0.1487
Br ×4 at 0.1306 0.4877 0.0844
N ×4 at 0.2027 0.4357 0.3912
Volume 285.7 Å³ per formula unit, formation energy -0.256 eV/atom

LuTiO3
Space group Pnma (No. 62), 20 atoms in the conventional cell
Cell: a = 5.663 Å, b = 7.499 Å, c = 5.239 Å
Lu ×4 at 0.4229 0.7500 0.9747
Ti ×4 at 0.0000 0.0000 0.0000
O ×4 at 0.0509 0.7500 0.1335
O ×8 at 0.3126 0.0620 0.1867
Volume 55.6 Å³ per formula unit, formation energy -3.553 eV/atom

CsHgLaSe3
Space group Cmcm (No. 63), 24 atoms in the conventional cell
Cell: a = 4.380 Å, b = 15.632 Å, c = 11.375 Å
Cs ×4 at 0.0000 0.2433 0.2500
La ×4 at 0.5000 0.0000 0.0000
Hg ×4 at 0.0000 0.0440 0.7500
Se ×4 at 0.0000 0.4371 0.7500
Se ×8 at 0.5000 0.3727 0.0520
Volume 194.7 Å³ per formula unit, formation energy -1.501 eV/atom

NaMg14Al
Space group P-6m2 (No. 187), 16 atoms in the conventional cell
Cell: a = 6.360 Å, c = 10.335 Å
Na ×1 at 0.0000 0.0000 0.5000
Mg ×3 at 0.9950 0.4975 0.0000
Mg ×3 at 0.0044 0.5022 0.5000
Mg ×6 at 0.1662 0.8338 0.2410
Mg ×2 at 0.6667 0.3333 0.2537
Al ×1 at 0.0000 0.0000 0.0000
Volume 362.1 Å³ per formula unit, formation energy 0.031 eV/atom
Same arrangement of atoms: Mg14CrSn, Mg14HfBi, BaMg14Mo, SrMg14Cd

KAsO3
Space group Pm-3m (No. 221), 5 atoms in the conventional cell
Cell: a = 3.710 Å
K ×1 at 0.5000 0.5000 0.5000
As ×1 at 0.0000 0.0000 0.0000
O ×3 at 0.0000 0.0000 0.5000
Volume 51.1 Å³ per formula unit, formation energy -1.348 eV/atom
Same arrangement of atoms: EuTcO3, ZnYbO3, PdEuH3, CsBaO3

Li17Sn4
Space group F-43m (No. 216), 420 atoms in the conventional cell
Cell: a = 19.517 Å
Li ×24 at 0.2500 0.7500 0.4240
Li ×48 at 0.4094 0.7385 0.5906
Li ×24 at 0.5000 0.3300 0.5000
Li ×48 at 0.9945 0.6631 0.8369
Li ×16 at 0.0563 0.0563 0.0563
Li ×16 at 0.4263 0.4263 0.5737
Li ×16 at 0.3300 0.6700 0.6700
Li ×48 at 0.4814 0.8462 0.6538
Li ×48 at 0.9076 0.0924 0.2352
Li ×16 at 0.9178 0.9178 0.9178
Li ×16 at 0.1970 0.1970 0.8030
Li ×16 at 0.3143 0.6857 0.8143
Li ×4 at 0.5000 0.5000 0.5000
Sn ×16 at 0.6595 0.6595 0.6595
Sn ×24 at 0.0000 0.0000 0.1793
Sn ×16 at 0.4165 0.5835 0.5835
Sn ×24 at 0.2500 0.9301 0.7500
Volume 371.7 Å³ per formula unit, formation energy -0.382 eV/atom
Same arrangement of atoms: Li17Pb4

Sr2Ni2Y2O7
Space group Ima2 (No. 46), 52 atoms in the conventional cell
Cell: a = 23.738 Å, b = 5.444 Å, c = 5.419 Å
Sr ×8 at 0.3619 0.4938 0.5281
Y ×4 at 0.5000 0.0000 0.0320
Y ×4 at 0.2500 0.9590 0.4839
Ni ×8 at 0.4239 0.4993 0.0320
O ×4 at 0.2500 0.5641 0.5735
O ×8 at 0.4408 0.2508 0.7816
O ×8 at 0.4381 0.7501 0.2823
O ×8 at 0.3378 0.0218 0.5413
Volume 175.1 Å³ per formula unit, formation energy -2.769 eV/atom

Li2TiTe3O12
Space group P2 (No. 3), 18 atoms in the conventional cell
Cell: a = 4.860 Å, b = 8.307 Å, c = 5.097 Å, β = 91.00 °
Li ×1 at 0.5000 0.6959 0.5000
Li ×1 at 0.0000 0.8206 0.5000
Ti ×1 at 0.5000 0.9084 0.0000
Te ×1 at 0.0000 0.5879 0.0000
Te ×1 at 0.5000 0.0814 0.5000
Te ×1 at 0.0000 0.3891 0.5000
O ×2 at 0.7600 0.7392 0.1427
O ×2 at 0.7949 0.4178 0.1805
O ×2 at 0.7020 0.0678 0.1930
O ×2 at 0.2102 0.5663 0.3278
O ×2 at 0.2951 0.9109 0.3265
O ×2 at 0.2520 0.2431 0.3574
Volume 205.7 Å³ per formula unit, formation energy -1.642 eV/atom